Crystal structures (calculated, ±5 kJ/mol per atom)

### Fe2Ga
Space group Fmmm (No. 69), 12 atoms in the conventional cell
Cell: a = 3.233 Å, b = 4.008 Å, c = 11.648 Å
Ga ×4 at 0.5000 0.5000 0.0000; neighbours 8 Fe at 2.54–2.80 Å, 4 Ga at 2.57 Å
Fe ×8 at 0.0000 0.0000 0.3321; neighbours 10 Fe at 2.50–3.23 Å, 4 Ga at 2.54–2.80 Å
Volume 37.7 Å³ per formula unit, formation energy -4 kJ/mol

### Co3La4O9
Space group Pnma (No. 62), 64 atoms in the conventional cell
Cell: a = 5.409 Å, b = 28.318 Å, c = 5.678 Å
La ×8 at 0.7575 0.1719 0.4812; neighbours 9 O at 2.37–3.40 Å
La ×8 at 0.2493 0.4502 0.9843; neighbours 9 O at 2.33–3.34 Å
Co ×4 at 0.2942 0.2500 0.5595; neighbours 4 O at 1.93–2.04 Å
Co ×8 at 0.2498 0.8901 0.0010; neighbours 6 O at 1.97–2.27 Å
O ×8 at 0.9951 0.8817 0.2456; neighbours 2 Co at 1.97 Å, 4 La at 2.54–2.74 Å
O ×8 at 0.2769 0.6885 0.9274; neighbours 2 Co at 1.93–2.27 Å, 4 La at 2.37–3.40 Å
O ×8 at 0.7482 0.9692 0.4348; neighbours 1 Co at 2.27 Å, 5 La at 2.33–3.34 Å
O ×8 at 0.5002 0.1028 0.2499; neighbours 2 Co at 1.97 Å, 4 La at 2.52–2.74 Å
O ×4 at 0.6669 0.2500 0.6095; neighbours 2 Co at 2.00–2.04 Å, 2 La at 2.38 Å
Volume 217.4 Å³ per formula unit, formation energy -4262 kJ/mol

### K2LiLa4O7
Space group P1 (No. 1), 14 atoms in the conventional cell
Cell: a = 6.028 Å, b = 6.565 Å, c = 7.428 Å, α = 90.51 °, β = 91.87 °, γ = 115.83 °
K ×1 at 0.7472 0.4276 0.0089; neighbours 5 O at 2.67–2.98 Å
K ×1 at 0.3847 0.7047 0.9632; neighbours 5 O at 2.77–3.40 Å
Li ×1 at 0.8123 0.6769 0.7351; neighbours 3 O at 1.91–1.97 Å
La ×1 at 0.0753 0.1652 0.7207; neighbours 5 O at 2.31–2.43 Å
La ×1 at 0.9429 0.9821 0.2501; neighbours 5 O at 2.37–2.51 Å
La ×1 at 0.6485 0.3154 0.4582; neighbours 6 O at 2.40–2.50 Å
La ×1 at 0.3307 0.6765 0.4703; neighbours 6 O at 2.42–2.54 Å
O ×1 at 0.9822 0.4869 0.6844; neighbours 1 Li at 1.97 Å, 3 La at 2.43–2.54 Å, 2 K at 2.78–2.97 Å
O ×1 at 0.0138 0.3720 0.2827; neighbours 3 La at 2.41–2.48 Å, 2 K at 2.68–3.40 Å
O ×1 at 0.9073 0.8951 0.9361; neighbours 1 Li at 1.95 Å, 2 La at 2.31–2.38 Å, 2 K at 2.85 Å
O ×1 at 0.7278 0.9966 0.5305; neighbours 4 La at 2.32–2.51 Å
O ×1 at 0.2277 0.0033 0.4939; neighbours 4 La at 2.39–2.50 Å
O ×1 at 0.6201 0.6146 0.2837; neighbours 3 La at 2.37–2.43 Å, 2 K at 2.67–2.93 Å
O ×1 at 0.4754 0.4746 0.6823; neighbours 1 Li at 1.91 Å, 3 La at 2.41–2.45 Å, 2 K at 2.77–2.98 Å
Volume 264.3 Å³ per formula unit, formation energy -3867 kJ/mol

### HoMnFe
Space group Imma (No. 74), 12 atoms in the conventional cell
Cell: a = 5.169 Å, b = 5.213 Å, c = 7.440 Å
Ho ×4 at 0.0000 0.7500 0.6266; neighbours 6 Fe at 3.04–3.07 Å, 6 Mn at 3.05–3.09 Å, 4 Ho at 3.17–3.22 Å
Mn ×4 at 0.7500 0.7500 0.2500; neighbours 2 Mn at 2.58 Å, 4 Fe at 2.61 Å, 6 Ho at 3.05–3.09 Å
Fe ×4 at 0.5000 0.0000 0.5000; neighbours 2 Fe at 2.61 Å, 4 Mn at 2.61 Å, 6 Ho at 3.04–3.07 Å
Volume 50.1 Å³ per formula unit, formation energy -8 kJ/mol

### YErRu2
Space group Fm-3m (No. 225), 16 atoms in the conventional cell
Cell: a = 6.720 Å
Y ×4 at 0.5000 0.5000 0.0000; neighbours 8 Ru at 2.91 Å, 6 Er at 3.36 Å
Er ×4 at 0.5000 0.5000 0.5000; neighbours 8 Ru at 2.91 Å, 6 Y at 3.36 Å
Ru ×8 at 0.2500 0.2500 0.2500; neighbours 4 Er at 2.91 Å, 4 Y at 2.91 Å, 6 Ru at 3.36 Å
Volume 75.9 Å³ per formula unit, formation energy -117 kJ/mol
Same arrangement of atoms: FeCoAl2, LiRh2Ge, Tm2RhPt, Hf2RhCu

### BaV13O18
Space group P1 (No. 1), 32 atoms in the conventional cell
Cell: a = 5.114 Å, b = 7.891 Å, c = 9.403 Å, α = 86.13 °, β = 77.42 °, γ = 72.97 °
Ba ×1 at 0.8427 0.0106 0.9184; neighbours 9 O at 2.42–3.43 Å
V ×1 at 0.3694 0.4034 0.7751; neighbours 6 O at 2.02–2.19 Å, 2 V at 2.76 Å
V ×1 at 0.0430 0.6459 0.4061; neighbours 6 O at 2.06–2.14 Å, 3 V at 2.86–2.88 Å
V ×1 at 0.5906 0.9530 0.3310; neighbours 6 O at 1.84–2.16 Å, 1 V at 2.75 Å
V ×1 at 0.6380 0.5942 0.2305; neighbours 6 O at 1.98–2.14 Å, 2 V at 2.69–2.78 Å
V ×1 at 0.9639 0.3557 0.5924; neighbours 6 O at 2.04–2.12 Å, 1 V at 2.86 Å
V ×1 at 0.4097 0.0493 0.6650; neighbours 6 O at 1.90–2.16 Å
V ×1 at 0.5331 0.3164 0.4378; neighbours 6 O at 2.00–2.14 Å, 1 V at 2.35 Å
V ×1 at 0.8135 0.4740 0.9133; neighbours 6 O at 2.01–2.13 Å, 2 V at 2.58–2.76 Å
V ×1 at 0.6528 0.2575 0.1862; neighbours 5 O at 1.84–2.25 Å, 3 V at 2.35–2.75 Å
V ×1 at 0.4793 0.6783 0.5556; neighbours 6 O at 1.97–2.05 Å, 2 V at 2.78–2.86 Å
V ×1 at 0.1931 0.5350 0.0895; neighbours 6 O at 2.01–2.09 Å, 2 V at 2.78–2.80 Å
V ×1 at 0.4016 0.7271 0.8536; neighbours 5 O at 1.82–2.24 Å, 4 V at 2.58–2.80 Å
V ×1 at 0.0094 0.9921 0.5008; neighbours 6 O at 2.05–2.19 Å, 1 V at 2.88 Å
O ×1 at 0.2411 0.5058 0.5751; neighbours 5 V at 2.05–2.15 Å
O ×1 at 0.3376 0.7900 0.3756; neighbours 5 V at 2.03–2.14 Å
O ×1 at 0.5015 0.6617 0.0435; neighbours 4 V at 1.96–2.06 Å
O ×1 at 0.7712 0.4917 0.4232; neighbours 5 V at 2.02–2.12 Å
O ×1 at 0.6776 0.2016 0.6293; neighbours 5 V at 2.04–2.19 Å, 1 Ba at 3.17 Å
O ×1 at 0.5218 0.3445 0.9735; neighbours 4 V at 2.01–2.25 Å, 1 Ba at 2.68 Å
O ×1 at 0.6595 0.5467 0.7216; neighbours 5 V at 1.93–2.10 Å
O ×1 at 0.9224 0.3909 0.1100; neighbours 4 V at 1.96–2.06 Å
O ×1 at 0.5081 0.0755 0.1658; neighbours 2 V at 1.84 Å, 1 Ba at 2.55 Å
O ×1 at 0.3471 0.4555 0.2753; neighbours 5 V at 1.94–2.06 Å
O ×1 at 0.0945 0.6168 0.8948; neighbours 4 V at 1.97–2.06 Å, 1 Ba at 3.00 Å
O ×1 at 0.4516 0.9465 0.8509; neighbours 2 V at 1.82–1.90 Å, 2 Ba at 2.42–2.94 Å
O ×1 at 0.1963 0.8700 0.6744; neighbours 4 V at 1.97–2.24 Å, 1 Ba at 2.67 Å
O ×1 at 0.7191 0.8496 0.5234; neighbours 5 V at 2.04–2.16 Å
O ×1 at 0.8996 0.7392 0.2171; neighbours 4 V at 1.98–2.11 Å, 1 Ba at 3.43 Å
O ×1 at 0.2837 0.1462 0.4792; neighbours 5 V at 2.02–2.16 Å
O ×1 at 0.8312 0.1139 0.3320; neighbours 4 V at 1.93–2.05 Å
O ×1 at 0.0960 0.2615 0.7801; neighbours 4 V at 2.02–2.13 Å, 1 Ba at 2.78 Å
Volume 354.1 Å³ per formula unit, formation energy -7229 kJ/mol